## Crystal structures (calculated, ±0.03 eV/atom)

SrFeSnWO6
Space group F-43m (No. 216), 40 atoms in the conventional cell
Cell: a = 7.914 Å
Sr ×4; neighbours 12 O at 2.80 Å
Fe ×4; neighbours 6 O at 2.04 Å
Sn ×4; neighbours 12 O at 2.80 Å
W ×4; neighbours 6 O at 1.91 Å
O ×24; neighbours 1 W at 1.91 Å, 1 Fe at 2.04 Å, 2 Sn at 2.80 Å, 2 Sr at 2.80 Å
Volume 123.9 Å³ per formula unit, formation energy -2.138 eV/atom

---

Sr24Fe16O55
Space group C2/m (No. 12), 190 atoms in the conventional cell
Cell: a = 12.125 Å, b = 19.984 Å, c = 10.845 Å, β = 116.56 °
Sr ×4; neighbours 11 O at 2.63–2.74 Å
Sr ×8; neighbours 9 O at 2.50–2.74 Å
Sr ×4; neighbours 11 O at 2.62–2.74 Å
Sr ×8; neighbours 9 O at 2.49–2.73 Å
Sr ×8; neighbours 9 O at 2.49–2.77 Å
Sr ×4; neighbours 12 O at 2.69–2.73 Å
Sr ×4; neighbours 9 O at 2.48–2.76 Å
Sr ×2; neighbours 12 O at 2.69–2.71 Å
Sr ×4; neighbours 9 O at 2.41–2.77 Å
Sr ×2; neighbours 12 O at 2.69–2.72 Å
Fe ×8; neighbours 6 O at 1.89–1.94 Å
Fe ×8; neighbours 6 O at 1.92–2.00 Å
Fe ×8; neighbours 6 O at 1.92–2.00 Å
Fe ×4; neighbours 6 O at 1.91–1.94 Å
Fe ×4; neighbours 5 O at 1.85–1.90 Å
O ×8; neighbours 2 Fe at 1.85–2.00 Å, 4 Sr at 2.67–2.69 Å
O ×8; neighbours 2 Fe at 1.91–1.93 Å, 4 Sr at 2.58–2.70 Å
O ×8; neighbours 1 Fe at 1.92 Å, 5 Sr at 2.50–2.77 Å
O ×8; neighbours 2 Fe at 1.91 Å, 4 Sr at 2.59–2.71 Å
O ×8; neighbours 1 Fe at 1.91 Å, 5 Sr at 2.49–2.73 Å
O ×4; neighbours 2 Fe at 1.94 Å, 4 Sr at 2.63–2.72 Å
O ×2; neighbours 2 Fe at 1.94 Å, 4 Sr at 2.62–2.73 Å
O ×8; neighbours 1 Fe at 1.93 Å, 5 Sr at 2.49–2.77 Å
O ×8; neighbours 2 Fe at 1.85–2.00 Å, 4 Sr at 2.67–2.69 Å
O ×8; neighbours 2 Fe at 1.91–1.93 Å, 4 Sr at 2.59–2.70 Å
O ×8; neighbours 2 Fe at 1.89–1.95 Å, 4 Sr at 2.56–2.71 Å
O ×4; neighbours 2 Fe at 1.92 Å, 4 Sr at 2.69–2.74 Å
O ×4; neighbours 2 Fe at 1.92 Å, 4 Sr at 2.69–2.74 Å
O ×8; neighbours 2 Fe at 1.91–1.92 Å, 4 Sr at 2.59–2.71 Å
O ×8; neighbours 2 Fe at 1.89–1.94 Å, 4 Sr at 2.58–2.71 Å
O ×4; neighbours 1 Fe at 1.92 Å, 5 Sr at 2.48–2.72 Å
O ×4; neighbours 1 Fe at 1.90 Å, 5 Sr at 2.41–2.74 Å
Volume 1175.2 Å³ per formula unit, formation energy -2.440 eV/atom

---

Sr18Fe18O47
Space group P1 (No. 1), 83 atoms in the conventional cell
Cell: a = 5.533 Å, b = 5.533 Å, c = 40.361 Å, α = 89.16 °, β = 88.89 °, γ = 60.03 °
Sr: neighbours 9 to 12 O at 2.39–3.38 Å
Fe: neighbours 4 to 6 O at 1.80–2.25 Å
O: neighbours 1 to 2 Fe at 1.80–2.25 Å, 3 to 4 Sr at 2.39–3.38 Å
Volume 1070.2 Å³ per formula unit, formation energy -2.363 eV/atom

---

Sr5Fe5O14
Space group Pmmm (No. 47), 48 atoms in the conventional cell
Cell: a = 3.790 Å, b = 7.731 Å, c = 19.276 Å
Sr ×4; neighbours 12 O at 2.68–3.01 Å
Sr ×4; neighbours 11 O at 2.66–2.75 Å
Sr ×2; neighbours 10 O at 2.60–2.65 Å
Fe ×2; neighbours 5 O at 1.84–1.94 Å
Fe ×2; neighbours 6 O at 1.90–1.94 Å
Fe ×1; neighbours 6 O at 1.90–2.05 Å
Fe ×2; neighbours 6 O at 1.88–2.04 Å
Fe ×2; neighbours 6 O at 1.90–2.03 Å
Fe ×1; neighbours 4 O at 1.82 Å
O ×4; neighbours 2 Fe at 1.84–2.04 Å, 4 Sr at 2.63–2.80 Å
O ×4; neighbours 2 Fe at 1.93 Å, 4 Sr at 2.67 Å
O ×2; neighbours 2 Fe at 1.82–2.05 Å, 4 Sr at 2.75 Å
O ×2; neighbours 2 Fe at 1.85–1.93 Å, 4 Sr at 2.73 Å
O ×2; neighbours 2 Fe at 1.91–1.94 Å, 4 Sr at 2.67 Å
O ×2; neighbours 2 Fe at 1.88–1.99 Å, 4 Sr at 2.68 Å
O ×2; neighbours 2 Fe at 1.82–2.03 Å, 4 Sr at 2.75 Å
O ×1; neighbours 2 Fe at 1.93 Å, 4 Sr at 2.62 Å
O ×2; neighbours 2 Fe at 1.94 Å, 4 Sr at 2.60–3.01 Å
O ×2; neighbours 2 Fe at 1.90 Å, 4 Sr at 2.66–2.73 Å
O ×1; neighbours 2 Fe at 1.90 Å, 4 Sr at 2.73 Å
O ×2; neighbours 2 Fe at 1.90 Å, 4 Sr at 2.65–2.72 Å
O ×2; neighbours 2 Fe at 1.90 Å, 4 Sr at 2.71 Å
Volume 282.4 Å³ per formula unit, formation energy -2.314 eV/atom

---

Sr12Fe8O27
Space group P-1 (No. 2), 47 atoms in the conventional cell
Cell: a = 7.699 Å, b = 8.598 Å, c = 10.358 Å, α = 94.77 °, β = 100.71 °, γ = 116.58 °
Sr ×2; neighbours 9 O at 2.41–2.80 Å
Sr ×2; neighbours 9 O at 2.52–2.75 Å
Sr ×2; neighbours 11 O at 2.62–2.74 Å
Sr ×2; neighbours 9 O at 2.46–2.77 Å
Sr ×2; neighbours 11 O at 2.62–2.76 Å
Sr ×2; neighbours 9 O at 2.52–2.75 Å
Fe ×2; neighbours 5 O at 1.84–1.91 Å
Fe ×2; neighbours 6 O at 1.85–2.04 Å
Fe ×2; neighbours 6 O at 1.93–2.00 Å
Fe ×2; neighbours 6 O at 1.86–2.03 Å
O ×2; neighbours 1 Fe at 1.91 Å, 5 Sr at 2.41–2.77 Å
O ×2; neighbours 2 Fe at 1.84–2.03 Å, 4 Sr at 2.66–2.69 Å
O ×2; neighbours 2 Fe at 1.88–1.98 Å, 4 Sr at 2.58–2.68 Å
O ×2; neighbours 1 Fe at 1.91 Å, 5 Sr at 2.52–2.74 Å
O ×2; neighbours 2 Fe at 1.84–2.04 Å, 4 Sr at 2.65–2.68 Å
O ×2; neighbours 2 Fe at 1.84–2.03 Å, 4 Sr at 2.66–2.69 Å
O ×2; neighbours 1 Fe at 1.93 Å, 5 Sr at 2.46–2.80 Å
O ×2; neighbours 2 Fe at 1.85–2.00 Å, 4 Sr at 2.58–2.69 Å
O ×2; neighbours 2 Fe at 1.87–1.97 Å, 4 Sr at 2.60–2.67 Å
O ×2; neighbours 1 Fe at 1.90 Å, 5 Sr at 2.52–2.77 Å
O ×2; neighbours 2 Fe at 1.88–1.98 Å, 4 Sr at 2.57–2.68 Å
O ×2; neighbours 2 Fe at 1.86–1.99 Å, 4 Sr at 2.65–2.70 Å
O ×2; neighbours 2 Fe at 1.86–2.00 Å, 4 Sr at 2.62–2.76 Å
O ×1; neighbours 2 Fe at 1.91 Å, 4 Sr at 2.72 Å
Volume 591.6 Å³ per formula unit, formation energy -2.461 eV/atom

---

Sr2Fe2O5
Space group Fmmm (No. 69), 72 atoms in the conventional cell
Cell: a = 7.766 Å, b = 7.921 Å, c = 15.720 Å
Sr ×16; neighbours 9 O at 2.37–3.02 Å
Fe ×8; neighbours 6 O at 1.95–2.21 Å
Fe ×8; neighbours 4 O at 1.86–1.93 Å
O ×8; neighbours 2 Fe at 1.98 Å, 4 Sr at 2.57 Å
O ×8; neighbours 2 Fe at 1.95 Å, 4 Sr at 2.59–2.61 Å
O ×16; neighbours 2 Fe at 1.86–2.21 Å, 4 Sr at 2.63–3.02 Å
O ×8; neighbours 2 Fe at 1.93 Å, 2 Sr at 2.37 Å
Volume 120.9 Å³ per formula unit, formation energy -2.414 eV/atom

---

Sr2Fe2O5
Space group Ima2 (No. 46), 36 atoms in the conventional cell
Cell: a = 15.465 Å, b = 5.656 Å, c = 5.497 Å
Sr ×8; neighbours 9 O at 2.45–3.24 Å
Fe ×4; neighbours 6 O at 1.97–2.18 Å
Fe ×4; neighbours 4 O at 1.85–1.89 Å
O ×8; neighbours 2 Fe at 1.97 Å, 4 Sr at 2.56–2.63 Å
O ×8; neighbours 2 Fe at 1.85–2.18 Å, 4 Sr at 2.50–3.24 Å
O ×4; neighbours 2 Fe at 1.89 Å, 2 Sr at 2.45 Å
Volume 120.2 Å³ per formula unit, formation energy -2.437 eV/atom

---

Sr16Fe16O43
Space group P1 (No. 1), 75 atoms in the conventional cell
Cell: a = 5.471 Å, b = 5.480 Å, c = 35.724 Å, α = 86.91 °, β = 86.87 °, γ = 60.48 °
Sr: neighbours 10 to 12 O at 2.45–3.26 Å
Fe: neighbours 5 to 6 O at 1.81–2.21 Å
O: neighbours 2 Fe at 1.81–2.21 Å, 4 Sr at 2.45–3.26 Å
Volume 930.1 Å³ per formula unit, formation energy -2.332 eV/atom